## Relaxed crystal structures (computed, from a machine-learned potential, ±4 kJ/mol per atom)

NiZr6Cl15
Space group Im-3m (No. 229), 44 atoms in the conventional cell
Cell: a = 10.146 Å
Zr ×12 at 0.0000 0.7570 0.0000; neighbours 5 Cl at 2.53–2.61 Å
Ni ×2 at 0.5000 0.5000 0.5000
Cl ×24 at 0.5000 0.2505 0.2505; neighbours 2 Zr at 2.53 Å
Cl ×6 at 0.0000 0.0000 0.5000; neighbours 2 Zr at 2.61 Å
Volume 522.2 Å³ per formula unit, formation energy -4038 kJ/mol

NpCl4
Space group I4_1/amd (No. 141), 20 atoms in the conventional cell, origin choice 2
Cell: a = 8.244 Å, c = 7.436 Å
Np ×4 at 0.5000 0.7500 0.3750; neighbours 8 Cl at 2.63–2.86 Å
Cl ×16 at 0.8121 0.2500 0.5520; neighbours 2 Np at 2.63–2.86 Å
Volume 126.3 Å³ per formula unit, formation energy -1003 kJ/mol

NpCl3
Space group P6_3/m (No. 176), 8 atoms in the conventional cell
Cell: a = 7.358 Å, c = 4.262 Å
Np ×2 at 0.6667 0.3333 0.7500; neighbours 9 Cl at 2.89 Å
Cl ×6 at 0.6125 0.6979 0.7500; neighbours 3 Np at 2.89 Å
Volume 99.9 Å³ per formula unit, formation energy -934 kJ/mol